Relaxed crystal structures (calculated, from a machine-learned potential, ±0.03 eV/atom)

### LiSnP4O12
Space group P1 (No. 1), 36 atoms in the conventional cell
Cell: a = 7.348 Å, b = 7.366 Å, c = 9.958 Å, α = 98.41 °, β = 107.50 °, γ = 109.72 °
Li ×1 at 0.7424 0.9921 0.7208; neighbours 4 O at 1.86–2.42 Å
Li ×1 at 0.2287 0.0345 0.2540; neighbours 3 O at 1.83–1.97 Å
Sn ×1 at 0.0083 0.5138 0.0122; neighbours 6 O at 2.00–2.03 Å
Sn ×1 at 0.0281 0.0151 0.5087; neighbours 6 O at 2.22–2.67 Å
P ×1 at 0.9883 0.3171 0.2980; neighbours 4 O at 1.48–1.59 Å
P ×1 at 0.7100 0.2685 0.4871; neighbours 4 O at 1.46–1.63 Å
P ×1 at 0.3048 0.2661 0.0267; neighbours 4 O at 1.45–1.60 Å
P ×1 at 0.5179 0.3217 0.8154; neighbours 4 O at 1.46–1.58 Å
P ×1 at 0.5120 0.6959 0.1873; neighbours 4 O at 1.46–1.59 Å
P ×1 at 0.7120 0.7571 0.9720; neighbours 4 O at 1.45–1.61 Å
P ×1 at 0.2625 0.6894 0.5227; neighbours 4 O at 1.45–1.62 Å
P ×1 at 0.9939 0.6610 0.6930; neighbours 4 O at 1.49–1.58 Å
O ×1 at 0.9320 0.4042 0.1713; neighbours 1 P at 1.51 Å, 1 Sn at 2.02 Å
O ×1 at 0.8099 0.1753 0.5931; neighbours 1 P at 1.49 Å, 1 Li at 2.03 Å, 1 Sn at 2.54 Å
O ×1 at 0.8250 0.3077 0.3708; neighbours 2 P at 1.57–1.63 Å
O ×1 at 0.4863 0.1822 0.4021; neighbours 1 P at 1.46 Å, 1 Li at 1.85 Å
O ×1 at 0.7299 0.3134 0.8670; neighbours 1 P at 1.51 Å, 1 Sn at 2.00 Å
O ×1 at 0.7797 0.4982 0.5768; neighbours 2 P at 1.57–1.62 Å
O ×1 at 0.8897 0.7131 0.0657; neighbours 1 P at 1.52 Å, 1 Sn at 2.03 Å
O ×1 at 0.2621 0.0989 0.0900; neighbours 1 P at 1.45 Å, 1 Li at 1.83 Å
O ×1 at 0.4060 0.2221 0.9145; neighbours 2 P at 1.57 Å
O ×1 at 0.3882 0.2194 0.6613; neighbours 1 P at 1.46 Å, 1 Sn at 2.41 Å
O ×1 at 0.4849 0.4691 0.1427; neighbours 2 P at 1.59 Å
O ×1 at 0.9901 0.8608 0.6854; neighbours 1 P at 1.49 Å, 1 Sn at 2.27 Å, 1 Li at 2.42 Å
O ×1 at 0.0084 0.1250 0.2622; neighbours 1 P at 1.48 Å, 1 Li at 1.97 Å, 1 Sn at 2.67 Å
O ×1 at 0.5458 0.5477 0.8538; neighbours 2 P at 1.58–1.61 Å
O ×1 at 0.6674 0.7962 0.3353; neighbours 1 P at 1.46 Å, 1 Sn at 2.48 Å
O ×1 at 0.5822 0.7891 0.0677; neighbours 2 P at 1.58 Å
O ×1 at 0.7574 0.9165 0.9012; neighbours 1 P at 1.45 Å, 1 Li at 1.94 Å
O ×1 at 0.1274 0.3216 0.9488; neighbours 1 P at 1.52 Å, 1 Sn at 2.02 Å
O ×1 at 0.2046 0.4734 0.4204; neighbours 2 P at 1.59 Å
O ×1 at 0.2966 0.6978 0.1582; neighbours 1 P at 1.53 Å, 1 Sn at 2.02 Å
O ×1 at 0.4881 0.7912 0.5939; neighbours 1 P at 1.45 Å, 1 Li at 1.86 Å
O ×1 at 0.1668 0.6248 0.6441; neighbours 2 P at 1.58–1.62 Å
O ×1 at 0.1329 0.7819 0.4349; neighbours 1 P at 1.50 Å, 1 Sn at 2.22 Å
O ×1 at 0.0374 0.6303 0.8430; neighbours 1 P at 1.50 Å, 1 Sn at 2.03 Å
Volume 232.6 Å³ per formula unit, formation energy -2.342 eV/atom

### LiSn2P3O12
Space group P-1 (No. 2), 36 atoms in the conventional cell
Cell: a = 8.393 Å, b = 8.430 Å, c = 8.799 Å, α = 90.14 °, β = 117.37 °, γ = 119.58 °
Li ×2 at 0.1237 0.7169 0.3478; neighbours 4 O at 1.94–2.19 Å
Sn ×2 at 0.2910 0.1446 0.4297; neighbours 6 O at 1.98–2.07 Å
Sn ×2 at 0.6933 0.3504 0.0496; neighbours 6 O at 2.00–2.05 Å
P ×2 at 0.7901 0.7512 0.2401; neighbours 4 O at 1.51–1.55 Å
P ×2 at 0.5095 0.0433 0.2560; neighbours 4 O at 1.52–1.55 Å
P ×2 at 0.2137 0.4631 0.2478; neighbours 4 O at 1.51–1.54 Å
O ×2 at 0.2149 0.1855 0.6025; neighbours 1 P at 1.51 Å, 1 Sn at 1.99 Å
O ×2 at 0.6010 0.3679 0.5821; neighbours 1 P at 1.53 Å, 1 Sn at 2.01 Å
O ×2 at 0.3493 0.9528 0.5510; neighbours 1 P at 1.55 Å, 1 Li at 1.97 Å, 1 Sn at 2.07 Å
O ×2 at 0.3835 0.2606 0.9352; neighbours 1 P at 1.52 Å, 1 Sn at 2.00 Å
O ×2 at 0.7354 0.5285 0.8982; neighbours 1 P at 1.52 Å, 1 Sn at 2.02 Å
O ×2 at 0.6455 0.1621 0.8658; neighbours 1 P at 1.53 Å, 1 Sn at 2.01 Å
O ×2 at 0.7760 0.5614 0.2407; neighbours 1 P at 1.55 Å, 1 Sn at 2.04 Å, 1 Li at 2.19 Å
O ×2 at 0.0113 0.8907 0.2644; neighbours 1 P at 1.53 Å, 1 Sn at 2.02 Å, 1 Li at 2.08 Å
O ×2 at 0.3785 0.1173 0.2593; neighbours 1 P at 1.52 Å, 1 Sn at 2.00 Å
O ×2 at 0.6638 0.1718 0.1988; neighbours 1 P at 1.52 Å, 1 Sn at 2.00 Å
O ×2 at 0.0218 0.4818 0.1919; neighbours 1 P at 1.54 Å, 1 Li at 1.94 Å, 1 Sn at 2.05 Å
O ×2 at 0.8416 0.7253 0.7122; neighbours 1 P at 1.51 Å, 1 Sn at 1.98 Å
Volume 229.6 Å³ per formula unit, formation energy -2.378 eV/atom

### LiSnP4O12
Space group P4_2/nnm (No. 134), 72 atoms in the conventional cell, origin choice 2
Cell: a = 9.358 Å, c = 9.249 Å
Li ×4 at 0.5000 0.5000 0.0000; neighbours 6 O at 2.08–2.44 Å
Sn ×4 at 0.2500 0.2500 0.0000; neighbours 8 O at 2.28–2.38 Å
P ×8 at 0.2500 0.9734 0.7500; neighbours 4 O at 1.48–1.61 Å
P ×8 at 0.0334 0.7500 0.2500; neighbours 4 O at 1.49–1.59 Å
O ×16 at 0.0519 0.3150 0.1272; neighbours 1 P at 1.48 Å, 1 Sn at 2.28 Å
O ×8 at 0.6343 0.3657 0.1810; neighbours 2 P at 1.61 Å, 1 Li at 2.44 Å
O ×8 at 0.8605 0.1395 0.6750; neighbours 2 P at 1.59 Å
O ×16 at 0.0446 0.3247 0.6315; neighbours 1 P at 1.49 Å, 1 Li at 2.08 Å, 1 Sn at 2.38 Å
Volume 202.5 Å³ per formula unit, formation energy -2.279 eV/atom

### LiSnP2O7
Space group P1 (No. 1), 22 atoms in the conventional cell
Cell: a = 4.819 Å, b = 7.174 Å, c = 8.738 Å, α = 89.72 °, β = 89.30 °, γ = 70.83 °
Li ×1 at 0.8348 0.6583 0.1988; neighbours 4 O at 1.83–2.13 Å
Li ×1 at 0.1950 0.3592 0.7194; neighbours 4 O at 1.80–2.03 Å
Sn ×1 at 0.7834 0.7110 0.5506; neighbours 6 O at 1.97–2.08 Å
Sn ×1 at 0.2354 0.2305 0.0689; neighbours 6 O at 2.18–2.80 Å
P ×1 at 0.5755 0.5687 0.8764; neighbours 4 O at 1.49–1.61 Å
P ×1 at 0.8200 0.0684 0.3030; neighbours 4 O at 1.49–1.62 Å
P ×1 at 0.1799 0.9283 0.7248; neighbours 4 O at 1.47–1.60 Å
P ×1 at 0.4126 0.4481 0.3871; neighbours 4 O at 1.50–1.59 Å
O ×1 at 0.8952 0.8822 0.7007; neighbours 1 P at 1.53 Å, 1 Sn at 2.00 Å
O ×1 at 0.8391 0.8618 0.3639; neighbours 1 P at 1.55 Å, 1 Sn at 2.02 Å, 1 Li at 2.06 Å
O ×1 at 0.7521 0.5679 0.0151; neighbours 1 P at 1.49 Å, 1 Li at 1.83 Å, 1 Sn at 2.80 Å
O ×1 at 0.7662 0.5323 0.7269; neighbours 1 P at 1.56 Å, 1 Sn at 2.02 Å, 1 Li at 2.03 Å
O ×1 at 0.6396 0.5562 0.3867; neighbours 1 P at 1.53 Å, 1 Sn at 2.08 Å, 1 Li at 2.13 Å
O ×1 at 0.3644 0.8666 0.5787; neighbours 1 P at 1.53 Å, 1 Sn at 1.97 Å
O ×1 at 0.3519 0.7912 0.8608; neighbours 2 P at 1.60–1.61 Å
O ×1 at 0.5875 0.2221 0.4171; neighbours 2 P at 1.59–1.62 Å
O ×1 at 0.6839 0.0913 0.1461; neighbours 1 P at 1.51 Å, 1 Sn at 2.18 Å
O ×1 at 0.3993 0.4305 0.8794; neighbours 1 P at 1.50 Å, 1 Li at 1.89 Å, 1 Sn at 2.47 Å
O ×1 at 0.2504 0.4751 0.2383; neighbours 1 P at 1.50 Å, 1 Li at 2.03 Å, 1 Sn at 2.32 Å
O ×1 at 0.2027 0.5078 0.5259; neighbours 1 P at 1.54 Å, 1 Li at 2.00 Å, 1 Sn at 2.08 Å
O ×1 at 0.1277 0.1340 0.7714; neighbours 1 P at 1.47 Å, 1 Li at 1.80 Å, 1 Sn at 2.79 Å
O ×1 at 0.1033 0.1084 0.3067; neighbours 1 P at 1.49 Å, 1 Sn at 2.41 Å
Volume 142.7 Å³ per formula unit, formation energy -2.374 eV/atom

### LiSn4P3O12
Space group R3c (No. 161), 120 atoms in the conventional cell
Cell: a = 9.519 Å, c = 24.050 Å
Li ×6 at 0.3333 0.6667 0.6872; neighbours 3 O at 2.10 Å
Sn ×18 at 0.5989 0.8711 0.9914; neighbours 3 O at 2.10–2.14 Å
Sn ×6 at 0.3333 0.6667 0.8652; neighbours 3 O at 2.08 Å
P ×18 at 0.3358 0.1151 0.9520; neighbours 4 O at 1.53–1.55 Å
O ×18 at 0.7339 0.0918 0.7728; neighbours 1 P at 1.53 Å, 1 Sn at 2.10 Å
O ×18 at 0.3649 0.2070 0.8966; neighbours 1 P at 1.54 Å, 1 Sn at 2.12 Å
O ×18 at 0.2334 0.1598 0.9902; neighbours 1 P at 1.55 Å, 1 Li at 2.10 Å, 1 Sn at 2.14 Å
O ×18 at 0.6605 0.5036 0.9796; neighbours 1 P at 1.53 Å, 1 Sn at 2.08 Å
Volume 314.5 Å³ per formula unit, formation energy -2.154 eV/atom

### Li2SnP4O12
Space group P2_1/c (No. 14), 76 atoms in the conventional cell
Cell: a = 8.215 Å, b = 14.239 Å, c = 11.180 Å, β = 124.04 °
Li ×4 at 0.1889 0.7801 0.1920; neighbours 4 O at 1.83–2.08 Å
Li ×4 at 0.4747 0.3424 0.5805; neighbours 3 O at 1.84–1.95 Å
Sn ×4 at 0.8073 0.3828 0.0347; neighbours 3 O at 2.16–2.24 Å
P ×4 at 0.1255 0.1515 0.0975; neighbours 4 O at 1.47–1.63 Å
P ×4 at 0.9087 0.6053 0.1647; neighbours 4 O at 1.47–1.62 Å
P ×4 at 0.5544 0.7201 0.7069; neighbours 4 O at 1.47–1.61 Å
P ×4 at 0.4669 0.0802 0.6179; neighbours 4 O at 1.49–1.58 Å
O ×4 at 0.2232 0.2487 0.1872; neighbours 2 P at 1.59–1.63 Å
O ×4 at 0.0430 0.6849 0.2036; neighbours 1 P at 1.47 Å, 1 Li at 1.86 Å
O ×4 at 0.3026 0.1335 0.4773; neighbours 2 P at 1.58–1.62 Å
O ×4 at 0.7508 0.8902 0.9456; neighbours 1 P at 1.47 Å, 1 Li at 1.84 Å
O ×4 at 0.4980 0.7141 0.5571; neighbours 1 P at 1.47 Å, 1 Li at 1.86 Å
O ×4 at 0.9649 0.5124 0.1335; neighbours 1 P at 1.50 Å, 1 Sn at 2.17 Å
O ×4 at 0.1446 0.0862 0.2226; neighbours 2 P at 1.57–1.61 Å
O ×4 at 0.6640 0.1142 0.6560; neighbours 1 P at 1.50 Å, 1 Li at 2.08 Å, 1 Sn at 2.24 Å
O ×4 at 0.0828 0.6731 0.5098; neighbours 1 P at 1.47 Å, 1 Li at 1.83 Å
O ×4 at 0.5657 0.6143 0.7631; neighbours 2 P at 1.57–1.61 Å
O ×4 at 0.4332 0.9766 0.6024; neighbours 1 P at 1.49 Å, 1 Sn at 2.16 Å
O ×4 at 0.4296 0.7773 0.7382; neighbours 1 P at 1.50 Å, 2 Li at 1.92–1.95 Å
Volume 270.9 Å³ per formula unit, formation energy -2.376 eV/atom